Relaxed crystal structures (calculated, machine-learned potential, ±0.03 eV/atom)

Li6NiO4
Space group Pmmn (No. 59), 22 atoms in the conventional cell, origin choice 2
Cell: a = 6.414 Å, b = 6.571 Å, c = 4.571 Å
Li ×2 at 0.2500 0.2500 0.6992; neighbours 4 O at 1.88–1.93 Å
Li ×2 at 0.2500 0.2500 0.1986; neighbours 4 O at 1.88–1.95 Å
Li ×8 at 0.5317 0.4685 0.7478; neighbours 4 O at 1.96–2.09 Å
Ni ×2 at 0.7500 0.2500 0.2360; neighbours 4 O at 1.96 Å
O ×4 at 0.2500 0.4822 0.9589; neighbours 6 Li at 1.88–2.05 Å, 1 Ni at 1.97 Å
O ×4 at 0.0107 0.2500 0.4614; neighbours 6 Li at 1.88–2.09 Å, 1 Ni at 1.96 Å
Volume 96.3 Å³ per formula unit, formation energy -1.887 eV/atom

Mo2TeSe3
Space group P3m1 (No. 156), 6 atoms in the conventional cell
Cell: a = 3.333 Å, c = 13.169 Å
Te ×1 at 0.3333 0.6667 0.1182; neighbours 3 Mo at 2.69 Å
Mo ×1 at 0.3333 0.6667 0.7451; neighbours 6 Se at 2.53 Å
Mo ×1 at 0.0000 0.0000 0.2613; neighbours 3 Se at 2.52 Å, 3 Te at 2.69 Å
Se ×1 at 0.0000 0.0000 0.8701; neighbours 3 Mo at 2.53 Å
Se ×1 at 0.0000 0.0000 0.6200; neighbours 3 Mo at 2.53 Å
Se ×1 at 0.3333 0.6667 0.3853; neighbours 3 Mo at 2.52 Å
Volume 126.7 Å³ per formula unit, formation energy -0.636 eV/atom